## Mixtures of solids and their lowest-energy products at 0 K (computed, machine-learned potential)

2 ThSe2 + U ⟶ Th2Se3 + USe   -15 ± 6 kcal/mol
3 WBr4 + 4 Dy ⟶ 3 W + 4 DyBr3   -573 ± 9 kcal/mol
CdF2 + SbF5: no products of lower energy found
HgS + Ac2S3: no products of lower energy found
GeI2 + MnI2: no products of lower energy found
Rb2S + W: no products of lower energy found
Bi2Te3 + 6 Cs ⟶ 2 Bi + 3 Cs2Te   -234 ± 10 kcal/mol
RbBr + Nd: no products of lower energy found


SmN + Cr: no products of lower energy found
SrCl2 + PbCl2: no products of lower energy found


3 PbSe2 + 4 Gd → 3 Pb + 2 Gd2Se3
Formation energies (eV): PbSe2 -0.969; Gd 0.000; Pb 0.000; Gd2Se3 -10.823.
ΔE = 3×(0.000) + 2×(-10.823) − 3×(-0.969) − 4×(0.000) ≈ -18.74 ± 0.5 eV

PbTe + TiTe2: no products of lower energy found

RhF3 + CeF4: no products of lower energy found

2 Cs2S + In2S3 → Cs4In2S5
Formation energies (eV): Cs2S -3.743; In2S3 -3.708; Cs4In2S5 -13.926.
ΔE = 1×(-13.926) − 2×(-3.743) − 1×(-3.708) ≈ -2.73 ± 0.3 eV

BaTe + Er2Te3 → BaEr2Te4
Formation energies (eV): BaTe -4.20; Er2Te3 -8.26; BaEr2Te4 -12.80.
ΔE = 1×(-12.80) − 1×(-4.20) − 1×(-8.26) = -0.34 ± 0.2 eV

IrSe2 + NiSe: no products of lower energy found

FeI2 + Zn → Fe + ZnI2
Formation energies (eV): FeI2 -1.185; Zn 0.000; Fe 0.000; ZnI2 -2.251.
ΔE = 1×(0.000) + 1×(-2.251) − 1×(-1.185) − 1×(0.000) ≈ -1.07 ± 0.08 eV

Li2S + Pm2S3: no products of lower energy found

PCl3 + BaCl2: no products of lower energy found

YbBr3 + KBr: no products of lower energy found


GeCl4 + TaCl5: no products of lower energy found
CoF3 + Tb = Co + TbF3   -218 ± 2 kcal/mol
ZrI4 + 2 Sr = Zr + 2 SrI2   -152 ± 3 kcal/mol
AcBr3 + Sc: no products of lower energy found
Tb2O3 + Pt: no products of lower energy found
ScCl3 + Fe: no products of lower energy found
RuO2 + Sn = Ru + SnO2   -64 ± 1.8 kcal/mol
FeI2 + AcI3: no products of lower energy found
4 HI + PI3 = 3 I2 + H4PI   -13 ± 15 kcal/mol
KBr + Hg: no products of lower energy found